## Crystal structures (calculated, ±0.7 kcal/mol per atom)

Li2VPO6
Space group Pna2_1 (No. 33), 40 atoms in the conventional cell
Cell: a = 10.190 Å, b = 4.605 Å, c = 8.512 Å
Li ×4 at 0.4091 0.4830 0.8236; neighbours 6 O at 1.98–2.47 Å
Li ×4 at 0.3634 0.9686 0.1242; neighbours 6 O at 1.95–2.21 Å
V ×4 at 0.6087 0.9825 0.0042; neighbours 6 O at 1.63–2.31 Å
P ×4 at 0.2169 0.9173 0.8071; neighbours 4 O at 1.51–1.56 Å
O ×4 at 0.2800 0.8081 0.6525; neighbours 1 P at 1.55 Å, 1 V at 1.95 Å, 2 Li at 2.15–2.47 Å
O ×4 at 0.0791 0.7703 0.8139; neighbours 1 P at 1.56 Å, 1 V at 2.02 Å, 2 Li at 2.07–2.21 Å
O ×4 at 0.7151 0.2557 0.8163; neighbours 1 P at 1.51 Å, 2 Li at 2.09–2.26 Å, 1 V at 2.31 Å
O ×4 at 0.2855 0.7646 0.9459; neighbours 1 P at 1.54 Å, 2 Li at 1.95–2.09 Å, 1 V at 2.19 Å
O ×4 at 0.4857 0.2039 0.9754; neighbours 1 V at 1.63 Å, 2 Li at 1.98–2.08 Å
O ×4 at 0.5469 0.7563 0.1316; neighbours 1 V at 1.63 Å, 2 Li at 2.02–2.11 Å
Volume 99.9 Å³ per formula unit, formation energy -590 kcal/mol

---

LiV6P7O24
Space group P2_1/m (No. 11), 76 atoms in the conventional cell
Cell: a = 5.269 Å, b = 26.326 Å, c = 6.522 Å, β = 107.19 °
Li ×2 at 0.8752 0.7500 0.0422; neighbours 3 O at 1.87–2.00 Å
V ×4 at 0.8244 0.4543 0.8111; neighbours 6 O at 2.11–2.30 Å
V ×4 at 0.8937 0.3160 0.2296; neighbours 6 O at 2.05–2.29 Å
V ×4 at 0.7928 0.9021 0.4114; neighbours 6 O at 2.09–2.20 Å
P ×4 at 0.7616 0.3322 0.6957; neighbours 4 O at 1.51–1.63 Å
P ×4 at 0.6729 0.8914 0.8822; neighbours 4 O at 1.49–1.58 Å
P ×2 at 0.5243 0.7500 0.5908; neighbours 4 O at 1.50–1.56 Å
P ×4 at 0.7134 0.4767 0.2962; neighbours 4 O at 1.52–1.57 Å
O ×4 at 0.9478 0.3350 0.5570; neighbours 1 P at 1.52 Å, 2 V at 2.13–2.20 Å
O ×4 at 0.8681 0.4498 0.5010; neighbours 1 P at 1.52 Å, 2 V at 2.11 Å
O ×4 at 0.8409 0.8786 0.7348; neighbours 1 P at 1.52 Å, 2 V at 2.13 Å
O ×4 at 0.8885 0.3048 0.9037; neighbours 1 P at 1.51 Å, 1 Li at 1.87 Å, 1 V at 2.14 Å
O ×2 at 0.8128 0.7500 0.7244; neighbours 1 P at 1.51 Å, 1 Li at 2.00 Å, 2 V at 2.29 Å
O ×4 at 0.8721 0.4803 0.1365; neighbours 1 P at 1.52 Å, 2 V at 2.17–2.30 Å
O ×4 at 0.8488 0.9040 0.1068; neighbours 1 P at 1.52 Å, 2 V at 2.09–2.11 Å
O ×4 at 0.6187 0.3808 0.7158; neighbours 1 P at 1.51 Å, 2 V at 2.15–2.22 Å
O ×4 at 0.5139 0.2969 0.5609; neighbours 2 P at 1.56–1.63 Å
O ×4 at 0.5474 0.9451 0.8026; neighbours 2 P at 1.57 Å
O ×2 at 0.6694 0.2500 0.2800; neighbours 1 P at 1.50 Å, 2 V at 2.18 Å
O ×4 at 0.4080 0.4731 0.6655; neighbours 1 P at 1.52 Å, 2 V at 2.13–2.17 Å
O ×4 at 0.4641 0.8530 0.8753; neighbours 1 P at 1.49 Å, 1 V at 2.05 Å
Volume 432.1 Å³ per formula unit, formation energy -2178 kcal/mol

---

LiVP4O12
Space group P2_1/c (No. 14), 72 atoms in the conventional cell
Cell: a = 7.118 Å, b = 9.026 Å, c = 15.591 Å, β = 116.91 °
Li ×4 at 0.0383 0.9976 0.0945; neighbours 3 O at 1.88–1.98 Å
V ×4 at 0.6538 0.7229 0.1639; neighbours 6 O at 1.99–2.05 Å
P ×4 at 0.2556 0.2574 0.0229; neighbours 4 O at 1.48–1.59 Å
P ×4 at 0.6784 0.1986 0.0604; neighbours 4 O at 1.46–1.61 Å
P ×4 at 0.9358 0.4282 0.1975; neighbours 4 O at 1.49–1.59 Å
P ×4 at 0.3066 0.4722 0.1765; neighbours 4 O at 1.47–1.58 Å
O ×4 at 0.4139 0.8050 0.0470; neighbours 1 P at 1.50 Å, 1 V at 1.99 Å
O ×4 at 0.7499 0.6740 0.0649; neighbours 1 P at 1.49 Å, 1 V at 2.00 Å
O ×4 at 0.1132 0.1329 0.0151; neighbours 1 P at 1.48 Å, 2 Li at 1.95–1.98 Å
O ×4 at 0.7954 0.3552 0.0951; neighbours 2 P at 1.59 Å
O ×4 at 0.2076 0.3876 0.0770; neighbours 2 P at 1.57 Å
O ×4 at 0.4933 0.2118 0.0919; neighbours 2 P at 1.59 Å
O ×4 at 0.8155 0.0754 0.1134; neighbours 1 P at 1.46 Å, 1 Li at 1.88 Å
O ×4 at 0.0963 0.5261 0.1780; neighbours 2 P at 1.58 Å
O ×4 at 0.4170 0.6055 0.1696; neighbours 1 P at 1.47 Å, 1 V at 2.03 Å
O ×4 at 0.8005 0.5269 0.2231; neighbours 1 P at 1.49 Å, 1 V at 2.05 Å
O ×4 at 0.9462 0.8106 0.2312; neighbours 1 P at 1.49 Å, 1 V at 2.02 Å
O ×4 at 0.5819 0.8632 0.2445; neighbours 1 P at 1.49 Å, 1 V at 2.01 Å
Volume 223.3 Å³ per formula unit, formation energy -1023 kcal/mol

---

Li4V2P3O12
Space group R3 (No. 146), 126 atoms in the conventional cell
Cell: a = 8.369 Å, c = 22.624 Å
Li ×9 at 0.3660 0.0036 0.2164; neighbours 4 O at 1.86–2.05 Å
Li ×9 at 0.0367 0.6931 0.1159; neighbours 4 O at 1.95–2.06 Å
Li ×3 at 0.3333 0.6667 0.1994; neighbours 3 O at 1.98 Å
Li ×3 at 0.0000 0.0000 0.0399; neighbours 3 O at 2.03 Å
V ×3 at 0.6667 0.3333 0.1799; neighbours 6 O at 2.10–2.15 Å
V ×3 at 0.3333 0.6667 0.0168; neighbours 6 O at 1.97–2.06 Å
V ×3 at 0.3333 0.6667 0.3158; neighbours 6 O at 1.93–2.09 Å
V ×3 at 0.0000 0.0000 0.1542; neighbours 6 O at 2.12 Å
P ×9 at 0.6972 0.9871 0.2476; neighbours 4 O at 1.50–1.56 Å
P ×9 at 0.3697 0.0318 0.0819; neighbours 4 O at 1.50–1.55 Å
O ×9 at 0.1040 0.8408 0.1938; neighbours 1 P at 1.56 Å, 2 Li at 1.98–2.06 Å, 1 V at 2.12 Å
O ×9 at 0.6550 0.5217 0.0282; neighbours 1 P at 1.50 Å, 1 V at 1.93 Å
O ×9 at 0.4828 0.8731 0.2538; neighbours 1 P at 1.56 Å, 2 Li at 1.98 Å, 1 V at 2.09 Å
O ×9 at 0.7535 0.1864 0.2340; neighbours 1 P at 1.52 Å, 1 Li at 1.86 Å, 1 V at 2.10 Å
O ×9 at 0.7917 0.9716 0.3018; neighbours 1 P at 1.50 Å, 1 V at 1.97 Å
O ×9 at 0.2228 0.0887 0.0937; neighbours 1 P at 1.55 Å, 2 Li at 1.95–2.03 Å, 1 V at 2.13 Å
O ×9 at 0.2704 0.8211 0.0730; neighbours 1 P at 1.54 Å, 1 Li at 1.95 Å, 1 V at 2.06 Å
O ×9 at 0.4982 0.0742 0.1361; neighbours 1 P at 1.55 Å, 2 Li at 2.01–2.05 Å, 1 V at 2.15 Å
Volume 228.7 Å³ per formula unit, formation energy -1253 kcal/mol

---

## Crystal structures (±0.03 eV per atom)

### LiV2P3O12
Space group P1 (No. 1), 36 atoms in the conventional cell
Cell: a = 6.268 Å, b = 8.562 Å, c = 8.578 Å, α = 91.98 °, β = 107.17 °, γ = 107.16 °
Li ×1 at 0.5385 0.4889 0.4453; neighbours 4 O at 1.77–2.18 Å
Li ×1 at 0.0397 0.4485 0.4886; neighbours 4 O at 1.77–2.20 Å
V ×1 at 0.3577 0.9402 0.6260; neighbours 6 O at 1.81–2.14 Å
V ×1 at 0.8581 0.6262 0.9404; neighbours 6 O at 1.81–2.14 Å
V ×1 at 0.1339 0.3771 0.0582; neighbours 6 O at 1.81–2.10 Å
V ×1 at 0.6343 0.0586 0.3776; neighbours 6 O at 1.81–2.10 Å
P ×1 at 0.2453 0.7196 0.2840; neighbours 4 O at 1.53–1.56 Å
P ×1 at 0.8388 0.8397 0.6422; neighbours 4 O at 1.46–1.58 Å
P ×1 at 0.3388 0.6418 0.8400; neighbours 4 O at 1.46–1.58 Å
P ×1 at 0.6570 0.3568 0.1653; neighbours 4 O at 1.48–1.57 Å
P ×1 at 0.1574 0.1658 0.3572; neighbours 4 O at 1.48–1.57 Å
P ×1 at 0.7453 0.2842 0.7197; neighbours 4 O at 1.53–1.56 Å
O ×1 at 0.0789 0.9522 0.6357; neighbours 1 P at 1.55 Å, 1 V at 1.81 Å
O ×1 at 0.6756 0.9519 0.5971; neighbours 1 P at 1.58 Å, 2 V at 2.05–2.10 Å
O ×1 at 0.4652 0.8538 0.2678; neighbours 1 P at 1.56 Å, 1 V at 1.81 Å
O ×1 at 0.0281 0.7356 0.1508; neighbours 1 P at 1.54 Å, 1 V at 1.85 Å
O ×1 at 0.3744 0.8216 0.8043; neighbours 1 P at 1.54 Å, 1 V at 1.86 Å
O ×1 at 0.2326 0.7514 0.4572; neighbours 1 P at 1.53 Å, 1 V at 1.93 Å
O ×1 at 0.8751 0.8050 0.8219; neighbours 1 P at 1.54 Å, 1 V at 1.86 Å
O ×1 at 0.1758 0.5972 0.9521; neighbours 1 P at 1.58 Å, 2 V at 2.05–2.10 Å
O ×1 at 0.7391 0.6899 0.5233; neighbours 1 P at 1.46 Å, 1 Li at 1.77 Å
O ×1 at 0.2640 0.5471 0.2556; neighbours 1 P at 1.53 Å, 1 V at 1.99 Å, 1 Li at 2.18 Å
O ×1 at 0.5791 0.6361 0.9525; neighbours 1 P at 1.55 Å, 1 V at 1.81 Å
O ×1 at 0.2387 0.5221 0.6909; neighbours 1 P at 1.46 Å, 1 Li at 1.77 Å
O ×1 at 0.7592 0.4673 0.3240; neighbours 1 P at 1.48 Å, 2 Li at 1.96–2.00 Å
O ×1 at 0.4208 0.3722 0.0581; neighbours 1 P at 1.54 Å, 1 V at 1.81 Å
O ×1 at 0.7331 0.4576 0.7526; neighbours 1 P at 1.53 Å, 1 V at 1.93 Å
O ×1 at 0.2600 0.3250 0.4671; neighbours 1 P at 1.48 Å, 2 Li at 1.95–2.01 Å
O ×1 at 0.8220 0.4064 0.0566; neighbours 1 P at 1.57 Å, 2 V at 2.04–2.14 Å
O ×1 at 0.1162 0.1947 0.1761; neighbours 1 P at 1.54 Å, 1 V at 1.88 Å
O ×1 at 0.7639 0.2563 0.5475; neighbours 1 P at 1.53 Å, 1 V at 1.99 Å, 1 Li at 2.20 Å
O ×1 at 0.6163 0.1755 0.1948; neighbours 1 P at 1.54 Å, 1 V at 1.88 Å
O ×1 at 0.9651 0.2675 0.8538; neighbours 1 P at 1.56 Å, 1 V at 1.81 Å
O ×1 at 0.5282 0.1508 0.7356; neighbours 1 P at 1.54 Å, 1 V at 1.85 Å
O ×1 at 0.3221 0.0566 0.4069; neighbours 1 P at 1.57 Å, 2 V at 2.04–2.14 Å
O ×1 at 0.9213 0.0588 0.3732; neighbours 1 P at 1.54 Å, 1 V at 1.81 Å
Volume 208.2 Å³ per formula unit, formation energy -43.96 eV per formula unit

---

### Li3V3P8O29
Space group P1 (No. 1), 86 atoms in the conventional cell
Cell: a = 9.466 Å, b = 9.579 Å, c = 14.294 Å, α = 90.89 °, β = 90.69 °, γ = 119.49 °
Li: neighbours 3 to 4 O at 1.81–2.18 Å
V: neighbours 6 O at 1.71–2.02 Å
P: neighbours 4 O at 1.45–1.64 Å
O: neighbours 1 to 2 P at 1.45–1.64 Å, 0 to 2 Li at 1.81–2.18 Å, 0 to 1 V at 1.71–2.02 Å
Volume 563.9 Å³ per formula unit, formation energy -101.21 eV per formula unit